## Relaxed crystal structures (calculated, machine-learned potential, ±0.03 eV per atom)

PbO2
Space group P2_1/m (No. 11), 18 atoms in the conventional cell
Cell: a = 7.031 Å, b = 5.656 Å, c = 7.404 Å, β = 91.90 °
Pb ×2 at 0.8506 0.2500 0.5904
Pb ×2 at 0.9645 0.2500 0.1178
Pb ×2 at 0.3276 0.2500 0.8273
O ×4 at 0.1957 0.4886 0.0394
O ×2 at 0.4951 0.2500 0.2715
O ×2 at 0.3787 0.2500 0.3881
O ×4 at 0.9002 0.0022 0.3305
Volume 49.0 Å³ per formula unit, formation energy -2.32 eV per formula unit

---

PbO2
Space group P4_2/mnm (No. 136), 6 atoms in the conventional cell
Cell: a = 4.940 Å, c = 3.364 Å
Pb ×2 at 0.0000 0.0000 0.0000
O ×4 at 0.3075 0.3075 0.0000
Volume 41.1 Å³ per formula unit, formation energy -2.80 eV per formula unit
Same arrangement of atoms: PmCl2, HoBr2, UO2, OsO2